## Bond lengths by coordination number (computed, machine-learned potential)

bond: Os–O, Os–O, Os–O
neighbours: 4, 5, 6
average length, median (Å): 1.71, 1.78, 1.95
average length, middle 80% (Å): 1.70–2.07, 1.77–1.80, 1.90–2.00
crystals: 7, 5, 104
example: BaOsO2, Na3OsO5, CsOsO3

* * *

| bond | neighbours | average length, median (Å) | average length, middle 80% (Å) | crystals | example |
| --- | --- | --- | --- | --- | --- |
| Mg–O | 1 | 1.98 | 1.86–2.24 | 13 | K2MgZn2P6O18 |
| Mg–O | 2 | 2.01 | 1.90–2.26 | 33 | K2MgNd2S4O16 |
| Mg–O | 3 | 1.96 | 1.90–2.09 | 186 | MgW2Sb4O12 |
| Mg–O | 4 | 1.98 | 1.94–2.08 | 1199 | MgCu2Ga4O8 |
| Mg–O | 5 | 2.06 | 2.01–2.11 | 1225 | Ba5MgBi3O11 |
| Mg–O | 6 | 2.08 | 2.04–2.15 | 3995 | Rb3NaMgW2O8 |
| Mg–O | 7 | 2.17 | 2.09–2.24 | 14 | MgCr2Fe4O10 |
| Mg–O | 8 | 2.30 | 2.25–2.38 | 55 | Mg3Ga2Si3O12 |
| Mg–O | 12 | 2.51 | 2.45–2.57 | 8 | MgCu3Ge4O12 |

* * *

bond   neighbours  average length, median (Å)  average length, middle 80% (Å)  crystals  example
Tl–Te  3           3.30                        3.25–3.34                       5         Hg3Tl2Te4
Tl–Te  4           3.36                        2.85–3.51                       8         CdTl2Te4
Tl–Te  6           3.40                        3.31–3.42                       32        GdTlTe2
Tl–Te  8           3.44                        3.41–3.48                       6         Tl2SnTe5

* * *

Bi–O: neighbours 1; average length, median 2.19 Å; average length, middle 80% 2.08–2.87 Å; crystals 14; example Bi3IrO2. Bi–O: neighbours 2; average length, median 2.23 Å; average length, middle 80% 2.09–2.49 Å; crystals 33; example Bi6B10O21. Bi–O: neighbours 3; average length, median 2.10 Å; average length, middle 80% 2.06–2.25 Å; crystals 139; example Sr2Bi2O5. Bi–O: neighbours 4; average length, median 2.20 Å; average length, middle 80% 2.15–2.30 Å; crystals 189; example Al2Fe2Bi2O9. Bi–O: neighbours 5; average length, median 2.24 Å; average length, middle 80% 2.06–2.32 Å; crystals 133; example Er2Bi2O7. Bi–O: neighbours 6; average length, median 2.11 Å; average length, middle 80% 2.06–2.36 Å; crystals 787; example FeBiO3. Bi–O: neighbours 7; average length, median 2.35 Å; average length, middle 80% 2.16–2.46 Å; crystals 27; example Li2BiB2O6. Bi–O: neighbours 8; average length, median 2.43 Å; average length, middle 80% 2.37–2.48 Å; crystals 106; example BiP5O14. Bi–O: neighbours 9; average length, median 2.50 Å; average length, middle 80% 2.50–2.57 Å; crystals 4; example Cu6BiAs3O21. Bi–O: neighbours 12; average length, median 2.79 Å; average length, middle 80% 2.59–2.87 Å; crystals 18; example BiNbO3.

* * *

bond,neighbours,"average length, median (Å)","average length, middle 80% (Å)",crystals,example
Al–S,4,2.24,2.22–2.27,118,Tl3Al7S12
Al–S,6,2.42,2.40–2.44,61,Mg2Al3MoS8

* * *

In–S: neighbours 2; average length, median 2.83 Å; average length, middle 80% 2.74–2.90 Å; crystals 4; example InTaS2. In–S: neighbours 4; average length, median 2.46 Å; average length, middle 80% 2.43–2.48 Å; crystals 96; example Li2In2GeS6. In–S: neighbours 5; average length, median 2.58 Å; average length, middle 80% 2.57–2.62 Å; crystals 4; example Ba18In8S21F18. In–S: neighbours 6; average length, median 2.61 Å; average length, middle 80% 2.58–2.67 Å; crystals 161; example In2Rh3S2.